Relaxed crystal structures (calculated, ±0.03 eV per atom)

### SrCa3Cu2O6
Space group Cm (No. 8), 24 atoms in the conventional cell
Cell: a = 12.728 Å, b = 3.801 Å, c = 6.608 Å, β = 105.01 °
Sr ×2 at 0.1492 0.0000 0.8245; neighbours 7 O at 2.40–2.57 Å
Ca ×2 at 0.1504 0.0000 0.3253; neighbours 7 O at 2.34–2.48 Å
Ca ×2 at 0.3502 0.5000 0.1772; neighbours 7 O at 2.34–2.53 Å
Ca ×2 at 0.3512 0.5000 0.6731; neighbours 7 O at 2.36–2.53 Å
Cu ×2 at 0.0008 0.5000 0.0085; neighbours 4 O at 1.90–1.96 Å
Cu ×2 at 0.4991 0.0000 0.4916; neighbours 4 O at 1.90–1.97 Å
O ×2 at 0.3404 0.0000 0.4203; neighbours 1 Cu at 1.95 Å, 5 Ca at 2.34–2.51 Å
O ×2 at 0.3443 0.0000 0.9211; neighbours 1 Cu at 1.92 Å, 1 Sr at 2.40 Å, 4 Ca at 2.53 Å
O ×2 at 0.1596 0.5000 0.5687; neighbours 1 Cu at 1.97 Å, 3 Ca at 2.36–2.47 Å, 2 Sr at 2.57 Å
O ×2 at 0.1601 0.5000 0.0911; neighbours 1 Cu at 1.96 Å, 3 Ca at 2.34–2.47 Å, 2 Sr at 2.57 Å
O ×2 at 0.4968 0.5000 0.4910; neighbours 2 Cu at 1.90 Å, 3 Ca at 2.40–2.48 Å, 1 Sr at 2.53 Å
O ×2 at 0.4979 0.5000 0.0076; neighbours 2 Cu at 1.90 Å, 3 Ca at 2.42–2.50 Å, 1 Sr at 2.53 Å
Volume 154.4 Å³ per formula unit, formation energy -29.17 eV per formula unit

### SrCaCuO3
Space group Imm2 (No. 44), 12 atoms in the conventional cell
Cell: a = 3.364 Å, b = 3.847 Å, c = 12.397 Å
Sr ×2 at 0.0000 0.0000 0.3505; neighbours 7 O at 2.42–2.56 Å
Ca ×2 at 0.5000 0.5000 0.1480; neighbours 7 O at 2.39–2.56 Å
Cu ×2 at 0.0000 0.0000 0.0002; neighbours 4 O at 1.92–1.98 Å
O ×2 at 0.0000 0.0000 0.1553; neighbours 1 Cu at 1.92 Å, 1 Sr at 2.42 Å, 4 Ca at 2.56 Å
O ×2 at 0.5000 0.5000 0.3405; neighbours 1 Cu at 1.98 Å, 1 Ca at 2.39 Å, 4 Sr at 2.56 Å
O ×2 at 0.0000 0.5000 0.0054; neighbours 2 Cu at 1.92 Å, 2 Ca at 2.44 Å, 2 Sr at 2.55 Å
Volume 80.2 Å³ per formula unit, formation energy -14.42 eV per formula unit

### Sr3CaCu4O8
Space group Pmmm (No. 47), 16 atoms in the conventional cell
Cell: a = 3.349 Å, b = 3.896 Å, c = 15.544 Å
Sr ×2 at 0.5000 0.5000 0.2475; neighbours 8 O at 2.57–2.61 Å
Sr ×1 at 0.5000 0.5000 0.5000; neighbours 8 O at 2.57 Å
Ca ×1 at 0.5000 0.5000 0.0000; neighbours 8 O at 2.49–2.57 Å
Cu ×2 at 0.0000 0.0000 0.8775; neighbours 4 O at 1.90–1.95 Å
Cu ×2 at 0.0000 0.0000 0.3739; neighbours 4 O at 1.95–1.96 Å
O ×2 at 0.0000 0.5000 0.8813; neighbours 2 Cu at 1.95 Å, 2 Ca at 2.49 Å, 2 Sr at 2.61 Å
O ×2 at 0.0000 0.5000 0.3735; neighbours 2 Cu at 1.95 Å, 4 Sr at 2.58 Å
O ×1 at 0.0000 0.0000 0.0000; neighbours 2 Cu at 1.90 Å, 4 Ca at 2.57 Å
O ×2 at 0.0000 0.0000 0.2476; neighbours 2 Cu at 1.94–1.96 Å, 4 Sr at 2.57 Å
O ×1 at 0.0000 0.0000 0.5000; neighbours 2 Cu at 1.96 Å, 4 Sr at 2.57 Å
Volume 202.8 Å³ per formula unit, formation energy -31.78 eV per formula unit

### Sr6Ca4Cu17O29
Space group C2/m (No. 12), 112 atoms in the conventional cell
Cell: a = 11.374 Å, b = 19.356 Å, c = 8.605 Å, β = 131.19 °
Sr ×8 at 0.1275 0.3005 0.7622; neighbours 8 O at 2.47–3.24 Å
Sr ×4 at 0.6383 0.0000 0.7640; neighbours 7 O at 2.48–2.58 Å
Ca ×8 at 0.3779 0.3992 0.2544; neighbours 8 O at 2.35–2.98 Å
Cu ×8 at 0.1671 0.4002 0.5001; neighbours 4 O at 1.90–1.93 Å
Cu ×4 at 0.1682 0.0000 0.5063; neighbours 4 O at 1.88–1.93 Å
Cu ×4 at 0.5000 0.3565 0.0000; neighbours 4 O at 1.85 Å
Cu ×2 at 0.0000 0.0000 0.0000; neighbours 4 O at 1.95 Å
Cu ×4 at 0.0000 0.2867 0.0000; neighbours 4 O at 1.95 Å
Cu ×8 at 0.6628 0.3001 0.4943; neighbours 4 O at 1.89–1.95 Å
Cu ×4 at 0.0000 0.4297 0.0000; neighbours 4 O at 1.83–1.85 Å
O ×8 at 0.4121 0.2884 0.0467; neighbours 2 Cu at 1.85–1.95 Å, 2 Sr at 2.47–2.62 Å, 1 Ca at 2.98 Å
O ×8 at 0.3814 0.4245 0.9901; neighbours 2 Cu at 1.85–1.95 Å, 1 Ca at 2.35 Å, 2 Sr at 2.55–3.24 Å
O ×4 at 0.8698 0.5000 0.9550; neighbours 2 Cu at 1.85 Å, 1 Sr at 2.48 Å, 2 Ca at 2.88 Å
O ×8 at 0.8836 0.3625 0.9938; neighbours 2 Cu at 1.83–1.95 Å, 1 Ca at 2.35 Å, 1 Sr at 2.49 Å
O ×4 at 0.6629 0.0000 0.4875; neighbours 3 Cu at 1.89–1.93 Å, 2 Sr at 2.57 Å
O ×4 at 0.0000 0.4004 0.5000; neighbours 2 Cu at 1.90 Å, 4 Sr at 2.57 Å
O ×4 at 0.5000 0.3028 0.5000; neighbours 2 Cu at 1.89 Å, 2 Ca at 2.45 Å, 2 Sr at 2.62 Å
O ×2 at 0.0000 0.0000 0.5000; neighbours 2 Cu at 1.88 Å, 4 Ca at 2.52 Å
O ×8 at 0.1725 0.3003 0.5080; neighbours 3 Cu at 1.89–1.95 Å, 2 Sr at 2.55–2.57 Å
O ×8 at 0.6646 0.4002 0.4981; neighbours 3 Cu at 1.90–1.94 Å, 2 Ca at 2.45–2.48 Å
Volume 712.8 Å³ per formula unit, formation energy -92.84 eV per formula unit

### SrCaCu2O4
Space group Amm2 (No. 38), 16 atoms in the conventional cell
Cell: a = 3.859 Å, b = 3.426 Å, c = 16.069 Å
Sr ×2 at 0.5000 0.5000 0.8287; neighbours 7 O at 2.40–2.59 Å
Ca ×2 at 0.0000 0.0000 0.6697; neighbours 7 O at 2.38–2.58 Å
Cu ×2 at 0.5000 0.5000 0.5622; neighbours 4 O at 1.88–1.93 Å
Cu ×2 at 0.0000 0.0000 0.9389; neighbours 4 O at 1.93–1.95 Å
O ×2 at 0.5000 0.0000 0.9444; neighbours 3 Cu at 1.89–1.93 Å, 2 Sr at 2.53 Å
O ×2 at 0.0000 0.5000 0.5591; neighbours 3 Cu at 1.93 Å, 2 Ca at 2.47 Å
O ×2 at 0.5000 0.5000 0.6793; neighbours 1 Cu at 1.88 Å, 1 Sr at 2.40 Å, 4 Ca at 2.58 Å
O ×2 at 0.0000 0.0000 0.8176; neighbours 1 Cu at 1.95 Å, 1 Ca at 2.38 Å, 4 Sr at 2.59 Å
Volume 106.2 Å³ per formula unit, formation energy -16.01 eV per formula unit

### CaCu2Ta2O8
Space group P2_1/c (No. 14), 52 atoms in the conventional cell
Cell: a = 6.802 Å, b = 9.031 Å, c = 11.637 Å, β = 91.59 °
Ca ×4 at 0.8704 0.1515 0.0470; neighbours 6 O at 2.29–2.38 Å
Ta ×4 at 0.9008 0.4531 0.8675; neighbours 6 O at 1.84–2.94 Å
Ta ×4 at 0.3971 0.0882 0.1490; neighbours 4 O at 1.82–1.90 Å
Cu ×4 at 0.2256 0.1784 0.8519; neighbours 5 O at 1.93–2.36 Å
Cu ×4 at 0.6242 0.0521 0.6017; neighbours 5 O at 1.91–2.28 Å
O ×4 at 0.9609 0.2479 0.3728; neighbours 1 Ta at 1.86 Å, 1 Cu at 1.94 Å, 1 Ca at 2.32 Å
O ×4 at 0.3520 0.9991 0.5895; neighbours 1 Ta at 1.85 Å, 2 Cu at 1.91–2.28 Å
O ×4 at 0.8060 0.5832 0.4603; neighbours 1 Ta at 1.85 Å, 2 Ca at 2.29–2.38 Å, 1 Cu at 2.36 Å
O ×4 at 0.9068 0.0908 0.5736; neighbours 2 Ta at 1.92–2.43 Å, 1 Cu at 1.99 Å, 1 Ca at 2.36 Å
O ×4 at 0.5153 0.9076 0.1413; neighbours 1 Ta at 1.82 Å, 1 Cu at 1.93 Å
O ×4 at 0.6983 0.8795 0.7012; neighbours 2 Ta at 1.90–2.94 Å, 2 Cu at 1.99 Å
O ×4 at 0.1172 0.5089 0.2878; neighbours 1 Ta at 1.84 Å, 1 Cu at 1.98 Å, 1 Ca at 2.31 Å
O ×4 at 0.5721 0.2669 0.6085; neighbours 1 Ta at 1.84 Å, 1 Cu at 1.97 Å, 1 Ca at 2.29 Å
Volume 178.6 Å³ per formula unit, formation energy -30.69 eV per formula unit